## Crystal structures (calculated, machine-learned potential, ±0.03 eV per atom)

La3AlO6
Space group Cmc2_1 (No. 36), 40 atoms in the conventional cell
Cell: a = 9.333 Å, b = 11.729 Å, c = 5.616 Å
La ×8 at 0.6929 0.3925 0.5325; neighbours 7 O at 2.32–2.73 Å
La ×4 at 0.0000 0.6061 0.5686; neighbours 7 O at 2.40–2.60 Å
Al ×4 at 0.0000 0.8070 0.9918; neighbours 4 O at 1.77 Å
O ×8 at 0.8410 0.4890 0.7975; neighbours 4 La at 2.32–2.40 Å
O ×8 at 0.8528 0.2581 0.3409; neighbours 1 Al at 1.79 Å, 3 La at 2.42–2.60 Å
O ×4 at 0.0000 0.9493 0.8794; neighbours 1 Al at 1.78 Å, 4 La at 2.72 Å
O ×4 at 0.0000 0.7874 0.3045; neighbours 1 Al at 1.77 Å, 3 La at 2.53–2.59 Å
Volume 153.7 Å³ per formula unit, formation energy -36.95 eV per formula unit

LaAl22O34
Space group P-1 (No. 2), 114 atoms in the conventional cell
Cell: a = 9.687 Å, b = 11.144 Å, c = 11.677 Å, α = 76.19 °, β = 82.03 °, γ = 90.00 °
La ×1 at 0.5000 0.5000 0.5000; neighbours 8 O at 2.46–2.86 Å
La ×1 at 0.0000 0.0000 0.5000; neighbours 8 O at 2.46–2.86 Å
Al ×2 at 0.4993 0.2488 0.0021; neighbours 6 O at 1.87–1.89 Å
Al ×2 at 0.5507 0.5727 0.2044; neighbours 6 O at 1.83–1.96 Å
Al ×2 at 0.5473 0.3220 0.2156; neighbours 6 O at 1.79–2.04 Å
Al ×2 at 0.6762 0.5127 0.9488; neighbours 4 O at 1.79–1.81 Å
Al ×2 at 0.7280 0.5899 0.6492; neighbours 4 O at 1.71–1.80 Å
Al ×2 at 0.7794 0.6637 0.3512; neighbours 4 O at 1.71–1.80 Å
Al ×2 at 0.7977 0.9471 0.2153; neighbours 6 O at 1.80–2.04 Å
Al ×2 at 0.0507 0.8206 0.2157; neighbours 6 O at 1.81–2.04 Å
Al ×2 at 0.5490 0.0703 0.2155; neighbours 6 O at 1.80–2.05 Å
Al ×2 at 0.5504 0.8216 0.2151; neighbours 6 O at 1.81–2.04 Å
Al ×2 at 0.8259 0.7381 0.0517; neighbours 4 O at 1.79–1.81 Å
Al ×2 at 0.6738 0.0140 0.9495; neighbours 4 O at 1.79 Å
Al ×2 at 0.9493 0.9250 0.7951; neighbours 6 O at 1.83–1.97 Å
Al ×2 at 0.7035 0.8050 0.7841; neighbours 6 O at 1.79–2.04 Å
Al ×2 at 0.7205 0.0895 0.6487; neighbours 4 O at 1.71–1.80 Å
Al ×2 at 0.7722 0.1645 0.3508; neighbours 4 O at 1.71–1.80 Å
Al ×2 at 0.0471 0.3204 0.2149; neighbours 6 O at 1.79–2.04 Å
Al ×2 at 0.7968 0.4470 0.2155; neighbours 6 O at 1.79–2.05 Å
Al ×2 at 0.8241 0.2377 0.0501; neighbours 4 O at 1.79 Å
Al ×1 at 0.0000 0.0000 0.0000; neighbours 6 O at 1.88 Å
Al ×2 at 0.9511 0.4281 0.7852; neighbours 6 O at 1.80–2.04 Å
Al ×2 at 0.7020 0.3047 0.7852; neighbours 6 O at 1.80–2.04 Å
Al ×1 at 0.0000 0.5000 0.0000; neighbours 6 O at 1.88–1.90 Å
O ×2 at 0.5441 0.3251 0.7136; neighbours 3 Al at 1.83 Å, 1 La at 2.86 Å
O ×2 at 0.6488 0.4724 0.1100; neighbours 4 Al at 1.81–1.99 Å
O ×2 at 0.5951 0.6567 0.8989; neighbours 4 Al at 1.79–2.04 Å
O ×2 at 0.5929 0.3925 0.9011; neighbours 4 Al at 1.80–2.04 Å
O ×2 at 0.5475 0.8211 0.7163; neighbours 3 Al at 1.79 Å
O ×2 at 0.8000 0.6996 0.7100; neighbours 3 Al at 1.74–1.81 Å
O ×2 at 0.5452 0.5696 0.7073; neighbours 3 Al at 1.80–1.84 Å, 1 La at 2.80 Å
O ×2 at 0.7203 0.6097 0.5001; neighbours 2 Al at 1.71 Å, 1 La at 2.46 Å
O ×2 at 0.7046 0.8033 0.2878; neighbours 3 Al at 1.76–1.81 Å
O ×2 at 0.6965 0.5517 0.2924; neighbours 3 Al at 1.80–1.84 Å, 1 La at 2.81 Å
O ×2 at 0.6487 0.9728 0.1102; neighbours 4 Al at 1.80–2.00 Å
O ×2 at 0.9066 0.8585 0.1013; neighbours 4 Al at 1.80–2.04 Å
O ×2 at 0.6407 0.7246 0.0986; neighbours 4 Al at 1.80–2.04 Å
O ×2 at 0.8592 0.0241 0.9010; neighbours 4 Al at 1.80–2.04 Å
O ×2 at 0.0934 0.9069 0.9008; neighbours 4 Al at 1.80–2.04 Å
O ×2 at 0.5926 0.1588 0.8995; neighbours 4 Al at 1.80–2.03 Å
O ×2 at 0.5966 0.8934 0.8989; neighbours 4 Al at 1.79–2.05 Å
O ×2 at 0.8516 0.7780 0.8904; neighbours 4 Al at 1.81–2.00 Å
O ×2 at 0.0442 0.0682 0.7133; neighbours 3 Al at 1.83 Å, 1 La at 2.86 Å
O ×2 at 0.7950 0.1974 0.7120; neighbours 3 Al at 1.76–1.81 Å
O ×2 at 0.8036 0.9480 0.7073; neighbours 3 Al at 1.80–1.84 Å, 1 La at 2.80 Å
O ×2 at 0.0451 0.8267 0.7074; neighbours 3 Al at 1.80–1.84 Å, 1 La at 2.80 Å
O ×2 at 0.5448 0.0736 0.7091; neighbours 3 Al at 1.74–1.81 Å
O ×2 at 0.7799 0.1098 0.4999; neighbours 2 Al at 1.71 Å, 1 La at 2.46 Å
O ×2 at 0.7003 0.3046 0.2902; neighbours 3 Al at 1.74–1.81 Å
O ×2 at 0.7028 0.0538 0.2879; neighbours 3 Al at 1.76–1.80 Å
O ×2 at 0.9057 0.3562 0.1004; neighbours 4 Al at 1.79–2.05 Å
O ×2 at 0.6398 0.2253 0.0993; neighbours 4 Al at 1.79–2.04 Å
O ×2 at 0.0960 0.4073 0.8991; neighbours 4 Al at 1.79–2.04 Å
O ×2 at 0.8603 0.5249 0.9012; neighbours 4 Al at 1.79–2.04 Å
O ×2 at 0.8509 0.2773 0.8895; neighbours 4 Al at 1.80–1.99 Å
O ×2 at 0.0474 0.5709 0.7166; neighbours 3 Al at 1.79 Å
O ×2 at 0.7971 0.4479 0.7128; neighbours 3 Al at 1.75–1.80 Å
O ×2 at 0.0449 0.3220 0.7091; neighbours 3 Al at 1.74–1.81 Å
Volume 605.8 Å³ per formula unit, formation energy -195.39 eV per formula unit

* * *

## Crystal structures (±0.7 kcal/mol per atom)

### LaAl33O51
Space group C2/m (No. 12), 170 atoms in the conventional cell
Cell: a = 9.649 Å, b = 16.785 Å, c = 11.654 Å, β = 106.13 °
La ×2 at 0.0000 0.0000 0.0000; neighbours 8 O at 2.41–2.81 Å
Al ×4 at 0.5000 0.1660 0.5000; neighbours 6 O at 1.87–1.90 Å
Al ×8 at 0.5961 0.1658 0.2843; neighbours 6 O at 1.79–2.05 Å
Al ×8 at 0.8445 0.0841 0.2837; neighbours 6 O at 1.78–2.04 Å
Al ×8 at 0.6545 0.0828 0.7148; neighbours 6 O at 1.79–2.02 Å
Al ×2 at 0.0000 0.0000 0.5000; neighbours 6 O at 1.86–1.89 Å
Al ×8 at 0.0511 0.1690 0.1496; neighbours 4 O at 1.73–1.80 Å
Al ×8 at 0.1496 0.1674 0.4501; neighbours 4 O at 1.79–1.81 Å
Al ×4 at 0.8992 0.0000 0.7045; neighbours 6 O at 1.85–1.95 Å
Al ×8 at 0.6544 0.2505 0.7147; neighbours 6 O at 1.79–2.04 Å
Al ×4 at 0.9516 0.5000 0.8526; neighbours 4 O at 1.65–1.78 Å
Al ×4 at 0.8501 0.5000 0.5536; neighbours 4 O at 1.79–1.82 Å
O ×8 at 0.5953 0.1666 0.7838; neighbours 3 Al at 1.79 Å
O ×8 at 0.7981 0.1670 0.3894; neighbours 4 Al at 1.80–1.99 Å
O ×8 at 0.6552 0.0829 0.2127; neighbours 3 Al at 1.77–1.79 Å
O ×8 at 0.6921 0.1654 0.6015; neighbours 4 Al at 1.79–2.04 Å
O ×8 at 0.9051 0.1667 0.2110; neighbours 3 Al at 1.75–1.81 Å
O ×4 at 0.3131 0.5000 0.3984; neighbours 4 Al at 1.81–2.02 Å
O ×4 at 0.0000 0.1433 0.0000; neighbours 2 Al at 1.73 Å, 1 La at 2.41 Å
O ×8 at 0.0461 0.0778 0.3995; neighbours 4 Al at 1.81–2.04 Å
O ×4 at 0.4090 0.5000 0.2086; neighbours 3 Al at 1.85 Å, 1 La at 2.81 Å
O ×8 at 0.8499 0.0791 0.7968; neighbours 3 Al at 1.80–1.86 Å, 1 La at 2.75 Å
O ×4 at 0.7049 0.0000 0.6092; neighbours 4 Al at 1.82–2.00 Å
O ×8 at 0.5458 0.2444 0.4009; neighbours 4 Al at 1.79–2.05 Å
O ×8 at 0.5453 0.0882 0.4007; neighbours 4 Al at 1.79–2.04 Å
O ×4 at 0.9012 0.5000 0.2113; neighbours 3 Al at 1.78–1.79 Å
O ×8 at 0.6545 0.2486 0.2086; neighbours 3 Al at 1.73–1.82 Å
O ×2 at 0.5000 0.0000 0.0000; neighbours 2 Al at 1.65 Å
Volume 906.6 Å³ per formula unit, formation energy -6761 kcal/mol

### La4Al6O15
Space group C2/c (No. 15), 100 atoms in the conventional cell
Cell: a = 12.877 Å, b = 4.965 Å, c = 20.817 Å, β = 93.99 °
La ×8 at 0.3647 0.7175 0.1982; neighbours 9 O at 2.36–3.38 Å
La ×8 at 0.3530 0.7265 0.3961; neighbours 8 O at 2.38–2.99 Å
Al ×8 at 0.4176 0.2101 0.0852; neighbours 4 O at 1.73–1.76 Å
Al ×8 at 0.4210 0.2480 0.3047; neighbours 4 O at 1.73–1.75 Å
Al ×8 at 0.3384 0.6858 0.0241; neighbours 4 O at 1.74–1.80 Å
O ×8 at 0.4667 0.3460 0.3820; neighbours 2 Al at 1.73 Å, 2 La at 2.42–3.38 Å
O ×8 at 0.4236 0.8581 0.0786; neighbours 2 Al at 1.75 Å, 2 La at 2.74–2.96 Å
O ×8 at 0.4283 0.9001 0.3016; neighbours 1 Al at 1.73 Å, 3 La at 2.41–2.82 Å
O ×8 at 0.3807 0.3583 0.0111; neighbours 2 Al at 1.74 Å, 1 La at 2.43 Å
O ×8 at 0.3247 0.2904 0.1399; neighbours 1 Al at 1.75 Å, 3 La at 2.38–3.12 Å
O ×8 at 0.3014 0.4073 0.2930; neighbours 1 Al at 1.73 Å, 3 La at 2.36–2.71 Å
O ×8 at 0.2904 0.1921 0.4474; neighbours 2 Al at 1.78–1.80 Å, 2 La at 2.69–2.99 Å
O ×4 at 0.0000 0.8991 0.2500; neighbours 2 Al at 1.75 Å, 2 La at 2.54 Å
Volume 332.0 Å³ per formula unit, formation energy -2051 kcal/mol

### La2Al4O9
Space group Pbam (No. 55), 30 atoms in the conventional cell
Cell: a = 7.594 Å, b = 8.392 Å, c = 5.647 Å
La ×4 at 0.6485 0.6757 0.0000; neighbours 8 O at 2.30–3.38 Å
Al ×4 at 0.5000 0.0000 0.2585; neighbours 6 O at 1.87–1.99 Å
Al ×4 at 0.6422 0.3387 0.5000; neighbours 4 O at 1.73–1.76 Å
O ×2 at 0.5000 0.5000 0.5000; neighbours 2 Al at 1.73 Å, 4 La at 3.38 Å
O ×8 at 0.6021 0.2189 0.7505; neighbours 2 Al at 1.76–1.99 Å, 2 La at 2.39–2.53 Å
O ×4 at 0.6481 0.9278 0.5000; neighbours 3 Al at 1.76–1.87 Å
O ×4 at 0.6547 0.9497 0.0000; neighbours 2 Al at 1.92 Å, 2 La at 2.30–2.41 Å
Volume 180.0 Å³ per formula unit, formation energy -1217 kcal/mol